## Mixtures of solids and their lowest-energy products at 0 K (computed, machine-learned potential)

TlBr3 + EuBr2 ⟶ EuBr3 + TlBr2   -29 ± 5 kJ/mol
Tb2Se3 + MoSe2: no products of lower energy found
DyI3 + SnI4: no products of lower energy found
3 Np2Se5 + 10 Gd ⟶ Np + 10 GdSe + 5 NpSe   -2697 ± 110 kJ/mol

* * *

Au2O3 + 2 Bi ⟶ 2 Au + Bi2O3   -541 ± 13 kJ/mol
MoCl4 + GaCl3: no products of lower energy found
4 AgF + Pb ⟶ 2 Ag2F + PbF2   -283 ± 17 kJ/mol
GdCl3 + 3 K ⟶ Gd + 3 KCl   -295 ± 13 kJ/mol
3 PdF2 + 2 La ⟶ 3 Pd + 2 LaF3   -2368 ± 20 kJ/mol
3 RbBr + 2 ScBr3 ⟶ Rb3Sc2Br9   -159 ± 10 kJ/mol
PmCl3 + Hg2Cl2: no products of lower energy found
AsI3 + NaI: no products of lower energy found

* * *

BeCl2 + 2 Na → Be + 2 NaCl   -3.37 ± 0.1 eV
3 HgO + 2 La → 3 Hg + La2O3   -15.78 ± 0.16 eV

* * *

PbS2 + 2 Eu = Pb + 2 EuS   −867 ± 16 kJ/mol
ErN + CeN: no products of lower energy found
5 SiS2 + 6 Y2S3 = Y12Si5S28   −38 ± 90 kJ/mol
SnCl2 + NdCl3: no products of lower energy found
MnF2 + CF4: no products of lower energy found
ZrO2 + Ni: no products of lower energy found
3 NiF2 + 2 In = 3 Ni + 2 InF3   −142 ± 20 kJ/mol
PrI3 + TbI3: no products of lower energy found

* * *

3 RuF4 + 4 Al = 3 Ru + 4 AlF3
Formation energies (kcal/mol): RuF4 −189.8; Al 0.0; Ru 0.0; AlF3 −362.1.
ΔE = 3×(0.0) + 4×(−362.1) − 3×(−189.8) − 4×(0.0) ≈ −879 ± 9 kcal/mol

5 NaF + 3 GaF3 = Na5Ga3F14
Formation energies (kcal/mol): NaF −138; GaF3 −271; Na5Ga3F14 −1539.
ΔE = 1×(−1539) − 5×(−138) − 3×(−271) = −36 ± 4 kcal/mol

La2O3 + Sr: no products of lower energy found

* * *

Rh2Se3 + CdSe: no products of lower energy found
3 RuS2 + 4 Pr -> 3 Ru + 2 Pr2S3   −414 ± 10 kcal/mol
KCl + Cd: no products of lower energy found
Tl2O3 + 2 Lu -> 2 Tl + Lu2O3   −361 ± 3 kcal/mol